# Crystal structures (calculated, machine-learned potential, ±1.2 kcal/mol per atom)

CsYC4O9
Space group P4/n (No. 85), 30 atoms in the conventional cell, origin choice 2
Cell: a = 8.656 Å, c = 5.899 Å
Cs ×2 at 0.2500 0.7500 0.5000; neighbours 8 O at 3.14–3.21 Å
Y ×2 at 0.2500 0.2500 0.9635; neighbours 9 O at 2.36–2.70 Å
C ×8 at 0.5367 0.0294 0.8885; neighbours 2 O at 1.25 Å, 1 C at 1.55 Å
O ×8 at 0.4664 0.1351 0.7864; neighbours 1 C at 1.25 Å, 1 Y at 2.36 Å, 1 Cs at 3.14 Å
O ×8 at 0.5317 0.6610 0.8286; neighbours 1 C at 1.25 Å, 1 Y at 2.38 Å, 1 Cs at 3.21 Å
O ×2 at 0.2500 0.2500 0.5066; neighbours 1 Y at 2.70 Å
Volume 221.0 Å³ per formula unit, formation energy -582 kcal/mol

CsVC6
Space group R3m (No. 160), 24 atoms in the conventional cell
Cell: a = 7.260 Å, c = 9.094 Å
Cs ×3 at 0.0000 0.0000 0.5059; neighbours 24 C at 3.57–3.87 Å, 8 V at 4.18–4.91 Å, 6 Cs at 5.17 Å
V ×3 at 0.0000 0.0000 0.9658; neighbours 6 C at 1.94–2.06 Å, 8 Cs at 4.18–4.91 Å
C ×9 at 0.8091 0.6182 0.2160; neighbours 1 C at 1.25 Å, 1 V at 1.94 Å, 4 Cs at 3.57–3.87 Å
C ×9 at 0.8852 0.7704 0.1268; neighbours 1 C at 1.25 Å, 1 V at 2.06 Å, 4 Cs at 3.71–3.79 Å
Volume 138.3 Å³ per formula unit, formation energy 158 kcal/mol

CuH4C10N4F14
Space group P2_1/c (No. 14), 66 atoms in the conventional cell
Cell: a = 8.071 Å, b = 9.578 Å, c = 12.335 Å, β = 130.43 °
Cu ×2 at 0.5000 0.5000 0.0000; neighbours 4 N at 1.95 Å
H ×4 at 0.8476 0.6353 0.2109; neighbours 1 N at 1.01 Å
H ×4 at 0.3941 0.4277 0.7584; neighbours 1 N at 1.01 Å
C ×4 at 0.8477 0.6793 0.0580; neighbours 1 N at 1.31 Å, 2 C at 1.39–1.53 Å
C ×4 at 0.7697 0.6644 0.9195; neighbours 1 F at 1.37 Å, 2 C at 1.39 Å
C ×4 at 0.6093 0.5705 0.8201; neighbours 1 N at 1.31 Å, 2 C at 1.39–1.53 Å
C ×4 at 0.0479 0.7719 0.1578; neighbours 3 F at 1.33 Å, 1 C at 1.53 Å
C ×4 at 0.5669 0.5561 0.6808; neighbours 3 F at 1.33 Å, 1 C at 1.53 Å
N ×4 at 0.7629 0.6162 0.1060; neighbours 1 H at 1.01 Å, 1 C at 1.31 Å, 1 Cu at 1.96 Å
N ×4 at 0.4956 0.4948 0.8400; neighbours 1 H at 1.01 Å, 1 C at 1.31 Å, 1 Cu at 1.95 Å
F ×4 at 0.0069 0.9046 0.1147; neighbours 1 C at 1.33 Å
F ×4 at 0.2114 0.7284 0.1643; neighbours 1 C at 1.34 Å
F ×4 at 0.1177 0.7691 0.2896; neighbours 1 C at 1.33 Å
F ×4 at 0.8621 0.7457 0.8801; neighbours 1 C at 1.37 Å
F ×4 at 0.7502 0.5325 0.7035; neighbours 1 C at 1.33 Å
F ×4 at 0.4759 0.6713 0.6018; neighbours 1 C at 1.33 Å
F ×4 at 0.4324 0.4501 0.6036; neighbours 1 C at 1.33 Å
Volume 362.9 Å³ per formula unit, formation energy -701 kcal/mol

Cu2H24Si3C8N20F18
Space group P-1 (No. 2), 75 atoms in the conventional cell
Cell: a = 7.383 Å, b = 8.226 Å, c = 12.010 Å, α = 89.43 °, β = 89.95 °, γ = 68.50 °
Cu ×2 at 0.2673 0.3344 0.6411; neighbours 2 N at 1.88 Å
Si ×2 at 0.1866 0.0521 0.3207; neighbours 6 F at 1.67–1.71 Å
Si ×1 at 0.5000 0.5000 0.0000; neighbours 6 F at 1.67–1.70 Å
H ×2 at 0.0448 0.6713 0.5197; neighbours 1 N at 1.02 Å
H ×2 at 0.5903 0.1538 0.4848; neighbours 1 N at 1.03 Å
H ×2 at 0.0622 0.4054 0.2296; neighbours 1 N at 1.01 Å
H ×2 at 0.4310 0.0347 0.8041; neighbours 1 N at 1.03 Å
H ×2 at 0.0449 0.7127 0.9989; neighbours 1 N at 1.02 Å
H ×2 at 0.0886 0.7639 0.4010; neighbours 1 N at 1.02 Å
H ×2 at 0.2009 0.9938 0.0783; neighbours 1 N at 1.02 Å
H ×2 at 0.6163 0.1342 0.0127; neighbours 1 N at 1.01 Å
H ×2 at 0.1932 0.4350 0.1159; neighbours 1 N at 1.01 Å
H ×2 at 0.6802 0.3247 0.2051; neighbours 1 N at 1.01 Å
H ×2 at 0.3633 0.5711 0.2698; neighbours 1 N at 1.02 Å
H ×2 at 0.7931 0.1610 0.3033; neighbours 1 N at 1.01 Å
C ×2 at 0.2160 0.1070 0.9309; neighbours 3 N at 1.32–1.35 Å
C ×2 at 0.5331 0.3347 0.3496; neighbours 3 N at 1.32–1.35 Å
C ×2 at 0.2688 0.5151 0.4292; neighbours 3 N at 1.32–1.37 Å
C ×2 at 0.0581 0.3616 0.8510; neighbours 3 N at 1.32–1.37 Å
N ×2 at 0.2670 0.9758 0.0026; neighbours 2 H at 1.01 Å, 1 C at 1.32 Å
N ×2 at 0.0705 0.4774 0.1621; neighbours 2 H at 1.01 Å, 1 C at 1.32 Å
N ×2 at 0.1005 0.6512 0.4413; neighbours 2 H at 1.02 Å, 1 C at 1.34 Å
N ×2 at 0.3037 0.1199 0.8370; neighbours 1 H at 1.03 Å, 1 C at 1.32 Å, 1 N at 1.39 Å
N ×2 at 0.3809 0.4875 0.3356; neighbours 1 H at 1.02 Å, 2 C at 1.35 Å
N ×2 at 0.0593 0.2574 0.9407; neighbours 1 H at 1.02 Å, 2 C at 1.35 Å
N ×2 at 0.3462 0.3859 0.5007; neighbours 1 C at 1.32 Å, 1 N at 1.39 Å, 1 Cu at 1.88 Å
N ×2 at 0.2048 0.2796 0.7845; neighbours 1 C at 1.32 Å, 1 N at 1.39 Å, 1 Cu at 1.88 Å
N ×2 at 0.5134 0.2736 0.4493; neighbours 1 H at 1.03 Å, 1 C at 1.32 Å, 1 N at 1.39 Å
N ×2 at 0.6740 0.2635 0.2778; neighbours 2 H at 1.01 Å, 1 C at 1.32 Å
F ×2 at 0.0702 0.0804 0.1963; neighbours 1 Si at 1.69 Å
F ×2 at 0.7171 0.3941 0.0636; neighbours 1 Si at 1.70 Å
F ×2 at 0.3020 0.8389 0.2979; neighbours 1 Si at 1.67 Å
F ×2 at 0.4237 0.3362 0.0372; neighbours 1 Si at 1.70 Å
F ×2 at 0.0706 0.2696 0.3457; neighbours 1 Si at 1.71 Å
F ×2 at 0.3685 0.0973 0.2592; neighbours 1 Si at 1.69 Å
F ×2 at 0.9982 0.0126 0.3781; neighbours 1 Si at 1.69 Å
F ×2 at 0.4098 0.6021 0.1186; neighbours 1 Si at 1.67 Å
F ×2 at 0.2963 0.0313 0.4458; neighbours 1 Si at 1.69 Å
Volume 678.6 Å³ per formula unit, formation energy -1822 kcal/mol

KCuCO3F
Space group Pmc2_1 (No. 26), 14 atoms in the conventional cell
Cell: a = 3.943 Å, b = 4.989 Å, c = 8.963 Å
K ×2 at 0.0000 0.7130 0.0776; neighbours 6 O at 2.68–2.74 Å, 3 F at 2.76–3.17 Å
Cu ×2 at 0.5000 0.7819 0.7340; neighbours 3 O at 1.92–2.30 Å, 2 F at 1.98 Å
C ×2 at 0.5000 0.7826 0.4137; neighbours 3 O at 1.26–1.30 Å
O ×2 at 0.5000 0.3318 0.7878; neighbours 1 C at 1.26 Å, 1 Cu at 2.30 Å, 2 K at 2.74 Å
O ×2 at 0.5000 0.0417 0.4243; neighbours 1 C at 1.30 Å, 1 Cu at 1.92 Å, 2 K at 2.70 Å
O ×2 at 0.5000 0.6429 0.5344; neighbours 1 C at 1.29 Å, 1 Cu at 1.92 Å, 2 K at 2.68 Å
F ×2 at 0.0000 0.8039 0.7280; neighbours 2 Cu at 1.98 Å, 3 K at 2.76–3.17 Å
Volume 88.2 Å³ per formula unit, formation energy -287 kcal/mol

LiCuCO3F
Space group P2_1 (No. 4), 14 atoms in the conventional cell
Cell: a = 3.440 Å, b = 9.289 Å, c = 4.550 Å, β = 103.33 °
Li ×2 at 0.5797 0.5283 0.6823; neighbours 1 F at 1.76 Å, 3 O at 1.89–2.09 Å
Cu ×2 at 0.0757 0.2438 0.7235; neighbours 2 F at 1.90–2.11 Å, 3 O at 1.95–2.02 Å
C ×2 at 0.9204 0.4327 0.2215; neighbours 3 O at 1.26–1.31 Å
O ×2 at 0.1309 0.0546 0.9146; neighbours 1 C at 1.28 Å, 1 Li at 1.89 Å, 1 Cu at 1.95 Å
O ×2 at 0.0247 0.4319 0.5174; neighbours 1 C at 1.31 Å, 1 Cu at 1.97 Å, 2 Li at 2.06–2.09 Å
O ×2 at 0.8604 0.3170 0.0723; neighbours 1 C at 1.26 Å, 1 Cu at 2.02 Å
F ×2 at 0.4773 0.1919 0.5191; neighbours 1 Li at 1.76 Å, 2 Cu at 1.90–2.11 Å
Volume 70.7 Å³ per formula unit, formation energy -281 kcal/mol